# Relaxed crystal structure (calculated, ±4 kJ/mol per atom)

### Rb2LiPuCl4O2
Space group P1 (No. 1), 10 atoms in the conventional cell
Cell: a = 6.688 Å, b = 6.736 Å, c = 6.739 Å, α = 102.58 °, β = 112.93 °, γ = 112.86 °
Rb ×1 at 0.0075 0.2746 0.7401; neighbours 8 Cl at 3.36–3.40 Å, 2 O at 3.36–3.39 Å
Rb ×1 at 0.0143 0.7356 0.2858; neighbours 2 O at 3.33–3.42 Å, 8 Cl at 3.36–3.41 Å
Li ×1 at 0.5113 0.0486 0.0566; neighbours 1 O at 2.03 Å, 4 Cl at 2.53–2.55 Å
Pu ×1 at 0.5063 0.4992 0.5067; neighbours 2 O at 1.79–1.82 Å, 4 Cl at 2.74 Å
Cl ×1 at 0.5092 0.2449 0.7747; neighbours 1 Li at 2.54 Å, 1 Pu at 2.75 Å, 4 Rb at 3.36–3.39 Å
Cl ×1 at 0.9850 0.2102 0.2180; neighbours 1 Li at 2.55 Å, 1 Pu at 2.74 Å, 4 Rb at 3.39 Å
Cl ×1 at 0.5093 0.7618 0.2470; neighbours 1 Li at 2.54 Å, 1 Pu at 2.75 Å, 4 Rb at 3.36–3.39 Å
Cl ×1 at 0.0284 0.7933 0.8008; neighbours 1 Li at 2.53 Å, 1 Pu at 2.75 Å, 4 Rb at 3.37–3.41 Å
O ×1 at 0.5574 0.3082 0.3199; neighbours 1 Pu at 1.82 Å, 1 Li at 2.03 Å, 2 Rb at 3.36–3.42 Å
O ×1 at 0.4546 0.6860 0.6893; neighbours 1 Pu at 1.79 Å, 2 Rb at 3.33–3.39 Å
Volume 232.0 Å³ per formula unit, formation energy -2349 kJ/mol